# Relaxed crystal structures (computed, ±1.2 kcal/mol per atom)

### RbSrMg14
Space group Amm2 (No. 38), 32 atoms in the conventional cell
Cell: a = 10.857 Å, b = 6.784 Å, c = 11.458 Å
Rb ×2 at 0.5000 0.0000 0.9266; neighbours 12 Mg at 3.32–4.31 Å, 2 Sr at 3.39 Å
Sr ×2 at 0.5000 0.5000 0.9219; neighbours 12 Mg at 3.30–4.20 Å, 2 Rb at 3.39 Å
Mg ×2 at 0.0000 0.0000 0.7957; neighbours 12 Mg at 3.09–3.46 Å
Mg ×2 at 0.0000 0.5000 0.7980; neighbours 12 Mg at 3.07–3.44 Å
Mg ×4 at 0.5000 0.2456 0.6761; neighbours 6 Mg at 3.22–3.45 Å, 2 Sr at 3.30–3.36 Å, 2 Rb at 3.32–3.34 Å
Mg ×4 at 0.0000 0.2515 0.5590; neighbours 12 Mg at 3.11–3.46 Å
Mg ×8 at 0.2188 0.2486 0.3831; neighbours 9 Mg at 3.07–3.46 Å, 1 Sr at 3.52 Å, 1 Rb at 3.53 Å
Mg ×4 at 0.2499 0.0000 0.6344; neighbours 11 Mg at 3.22–3.39 Å, 1 Sr at 3.65 Å, 1 Rb at 4.31 Å
Mg ×4 at 0.2480 0.5000 0.6442; neighbours 11 Mg at 3.22–3.46 Å, 1 Rb at 3.70 Å, 1 Sr at 4.20 Å
Volume 422.0 Å³ per formula unit, formation energy 53 kcal/mol

### RbMg14Ti
Space group P-6m2 (No. 187), 16 atoms in the conventional cell
Cell: a = 6.549 Å, c = 10.443 Å
Rb ×1 at 0.0000 0.0000 0.5000; neighbours 12 Mg at 3.28–3.41 Å
Mg ×3 at 0.9944 0.4972 0.0000; neighbours 10 Mg at 3.06–3.33 Å, 2 Ti at 3.27 Å
Mg ×3 at 0.0113 0.5057 0.5000; neighbours 10 Mg at 3.16–3.39 Å, 2 Rb at 3.28 Å
Mg ×6 at 0.1674 0.8326 0.2293; neighbours 1 Ti at 3.06 Å, 10 Mg at 3.06–3.38 Å, 1 Rb at 3.41 Å
Mg ×2 at 0.6667 0.3333 0.2575; neighbours 12 Mg at 3.20–3.29 Å
Ti ×1 at 0.0000 0.0000 0.0000; neighbours 12 Mg at 3.06–3.27 Å
Volume 387.9 Å³ per formula unit, formation energy 67 kcal/mol